Polymorphs of Ba5V5O14 (computed, from a machine-learned potential, ±7 meV/atom)

a) C2, 340.1 Å³ per formula unit, relative energy 0 meV/atom; a = 9.960 Å, b = 5.768 Å, c = 11.838 Å, β = 90.1 °
   Ba: 10 to 12 O at 2.66–3.33 Å
   V: 4 to 6 O at 1.71–2.11 Å, 0 to 2 V at 2.46 Å
   O: 1 to 2 V at 1.71–2.11 Å, 3 to 4 Ba at 2.66–3.33 Å
b) Cc, 340.1 Å³ per formula unit, relative energy 0 meV/atom; a = 9.983 Å, b = 5.755 Å, c = 23.678 Å, β = 90.0 °
   Ba: 10 to 12 O at 2.65–3.35 Å
   V: 4 to 6 O at 1.71–2.11 Å, 0 to 2 V at 2.46 Å
   O: 1 to 2 V at 1.71–2.11 Å, 3 to 4 Ba at 2.65–3.35 Å